Crystal structures (computed, ±1.2 kcal/mol per atom)

### TmAgPb
Space group P-62m (No. 189), 9 atoms in the conventional cell
Cell: a = 7.385 Å, c = 4.418 Å
Tm ×3 at 0.5766 0.0000 0.0000
Ag ×3 at 0.7525 0.7525 0.5000
Pb ×1 at 0.0000 0.0000 0.0000
Pb ×2 at 0.3333 0.6667 0.5000
Volume 69.5 Å³ per formula unit, formation energy -34 kcal/mol
Same arrangement of atoms: TiCoSi, DyMnGa, SmCdGa, YbNiAl

### TlCuO2
Space group R-3m (No. 166), 12 atoms in the conventional cell
Cell: a = 3.424 Å, c = 17.502 Å
Tl ×3 at 0.6667 0.3333 0.3333
Cu ×3 at 0.0000 0.0000 0.5000
O ×6 at 0.0000 0.0000 0.3954
Volume 59.2 Å³ per formula unit, formation energy -68 kcal/mol

### Li4Mn2Fe3Sn3O16
Space group P1 (No. 1), 28 atoms in the conventional cell
Cell: a = 5.971 Å, b = 6.023 Å, c = 9.458 Å, α = 88.62 °, β = 89.70 °, γ = 60.47 °
Li ×1 at 0.3251 0.3275 0.8938
Li ×1 at 0.0194 0.0182 0.9897
Li ×1 at 0.9990 0.0263 0.4964
Li ×1 at 0.6672 0.6518 0.3986
Mn ×1 at 0.3258 0.3299 0.4920
Mn ×1 at 0.6570 0.6554 0.9796
Fe ×1 at 0.1818 0.1492 0.2193
Fe ×1 at 0.3266 0.8352 0.7111
Fe ×1 at 0.8217 0.3441 0.7136
Sn ×1 at 0.1668 0.6476 0.2091
Sn ×1 at 0.6621 0.1561 0.2083
Sn ×1 at 0.8215 0.8367 0.7126
O ×1 at 0.1535 0.6914 0.5996
O ×1 at 0.4819 0.4620 0.3445
O ×1 at 0.3260 0.3227 0.0960
O ×1 at 0.0054 0.9840 0.3109
O ×1 at 0.9916 0.0100 0.8092
O ×1 at 0.6535 0.1791 0.5994
O ×1 at 0.0447 0.4580 0.3467
O ×1 at 0.4890 0.0089 0.3345
O ×1 at 0.8362 0.8285 0.0890
O ×1 at 0.1633 0.1798 0.6041
O ×1 at 0.5150 0.9482 0.8527
O ×1 at 0.9443 0.5217 0.8523
O ×1 at 0.6541 0.6694 0.6044
O ×1 at 0.3380 0.8208 0.0940
O ×1 at 0.5162 0.5238 0.8533
O ×1 at 0.8316 0.3319 0.0958
Volume 295.8 Å³ per formula unit, formation energy -1246 kcal/mol

### Pm2ZnSn
Space group Fm-3m (No. 225), 16 atoms in the conventional cell
Cell: a = 7.418 Å
Pm ×8 at 0.2500 0.2500 0.7500
Zn ×4 at 0.5000 0.5000 0.5000
Sn ×4 at 0.0000 0.0000 0.0000
Volume 102.0 Å³ per formula unit, formation energy -56 kcal/mol
Same arrangement of atoms: Eu2PdAu, MgY2Hg, BeIr2Zn, Ce2CdHg

### RbMgV5H16O22
Space group P-1 (No. 2), 90 atoms in the conventional cell
Cell: a = 10.084 Å, b = 11.042 Å, c = 11.049 Å, α = 116.21 °, β = 94.39 °, γ = 112.27 °
Rb ×2 at 0.6956 0.5752 0.2255
Mg ×2 at 0.4083 0.6560 0.4247
V ×2 at 0.7045 0.9973 0.0156
V ×2 at 0.0000 0.3370 0.2618
V ×2 at 0.2567 0.1288 0.3738
V ×2 at 0.0624 0.1727 0.9469
V ×2 at 0.8322 0.3020 0.0193
H ×2 at 0.4201 0.3992 0.3269
H ×2 at 0.7430 0.1894 0.5094
H ×2 at 0.0187 0.6388 0.3253
H ×2 at 0.0856 0.7555 0.2057
H ×2 at 0.0387 0.7987 0.4384
H ×2 at 0.3236 0.1008 0.6561
H ×2 at 0.2048 0.4519 0.0768
H ×2 at 0.3437 0.8515 0.6352
H ×2 at 0.8813 0.8855 0.8244
H ×2 at 0.5331 0.1543 0.6436
H ×2 at 0.1960 0.0621 0.7240
H ×2 at 0.8489 0.9034 0.4557
H ×2 at 0.5063 0.9355 0.1090
H ×2 at 0.3388 0.4120 0.2089
H ×2 at 0.1289 0.1990 0.8248
H ×2 at 0.5570 0.3030 0.8327
O ×2 at 0.8852 0.2858 0.3403
O ×2 at 0.6691 0.1331 0.9758
O ×2 at 0.4143 0.1524 0.1235
O ×2 at 0.8344 0.9144 0.0436
O ×2 at 0.9217 0.1772 0.0792
O ×2 at 0.1689 0.3434 0.3440
O ×2 at 0.3830 0.9959 0.8530
O ×2 at 0.9265 0.4420 0.2004
O ×2 at 0.1519 0.1577 0.5000
O ×2 at 0.4164 0.2880 0.4262
O ×2 at 0.6980 0.9970 0.6334
O ×2 at 0.9375 0.2597 0.8893
O ×2 at 0.1855 0.3718 0.0989
O ×2 at 0.7523 0.3934 0.9564
O ×2 at 0.9213 0.2521 0.6337
O ×2 at 0.5935 0.3486 0.9414
O ×2 at 0.2175 0.0323 0.6345
O ×2 at 0.8117 0.5017 0.6059
O ×2 at 0.3472 0.8179 0.5390
O ×2 at 0.1282 0.0382 0.1911
O ×2 at 0.5702 0.5335 0.7101
O ×2 at 0.4872 0.7595 0.3192
Volume 488.2 Å³ per formula unit, formation energy -1567 kcal/mol

### Li3Mn4B4O12
Space group P1 (No. 1), 23 atoms in the conventional cell
Cell: a = 5.183 Å, b = 5.742 Å, c = 8.870 Å, α = 103.13 °, β = 90.98 °, γ = 113.09 °
Li ×1 at 0.5669 0.3047 0.9685
Li ×1 at 0.9213 0.6542 0.5330
Li ×1 at 0.4098 0.6806 0.0299
Mn ×1 at 0.5469 0.2339 0.3055
Mn ×1 at 0.0308 0.2513 0.7824
Mn ×1 at 0.9516 0.7577 0.2071
Mn ×1 at 0.4648 0.7556 0.6952
B ×1 at 0.5547 0.2639 0.6400
B ×1 at 0.9450 0.7491 0.8643
B ×1 at 0.0501 0.2559 0.1246
B ×1 at 0.4522 0.7367 0.3729
O ×1 at 0.5754 0.1308 0.7535
O ×1 at 0.7294 0.2881 0.5304
O ×1 at 0.8141 0.3150 0.1342
O ×1 at 0.3714 0.3881 0.6628
O ×1 at 0.1304 0.1615 0.2373
O ×1 at 0.7725 0.6966 0.9768
O ×1 at 0.2079 0.3001 0.0023
O ×1 at 0.8700 0.8338 0.7407
O ×1 at 0.6772 0.6666 0.3741
O ×1 at 0.1827 0.6956 0.8567
O ×1 at 0.2958 0.7390 0.4966
O ×1 at 0.3796 0.8094 0.2456
Volume 234.8 Å³ per formula unit, formation energy -1288 kcal/mol

### Sr2MgLa2Ru3O12
Space group P2_1/c (No. 14), 40 atoms in the conventional cell
Cell: a = 15.742 Å, b = 5.525 Å, c = 5.543 Å, β = 90.30 °
Sr ×4 at 0.3770 0.0051 0.4688
La ×4 at 0.8837 0.0095 0.4646
Mg ×2 at 0.0000 0.0000 0.0000
Ru ×2 at 0.5000 0.0000 0.0000
Ru ×4 at 0.2519 0.0040 0.9982
O ×4 at 0.1308 0.0684 0.9880
O ×4 at 0.6241 0.0616 0.9948
O ×4 at 0.9835 0.2073 0.7065
O ×4 at 0.4838 0.2196 0.7196
O ×4 at 0.2677 0.2097 0.7088
O ×4 at 0.7706 0.2127 0.7147
Volume 241.0 Å³ per formula unit, formation energy -1111 kcal/mol

### EuAl2Ge
Space group Pnma (No. 62), 16 atoms in the conventional cell
Cell: a = 7.254 Å, b = 4.267 Å, c = 11.179 Å
Eu ×4 at 0.8575 0.7500 0.1395
Al ×4 at 0.4699 0.7500 0.8441
Al ×4 at 0.8484 0.7500 0.4367
Ge ×4 at 0.8255 0.7500 0.8583
Volume 86.5 Å³ per formula unit, formation energy -45 kcal/mol

Crystal structure (±0.05 eV per atom)

Mg2PN3
Space group Cmc2_1 (No. 36), 24 atoms in the conventional cell
Cell: a = 9.698 Å, b = 5.638 Å, c = 4.698 Å
Mg ×8 at 0.6634 0.6660 0.4704
P ×4 at 0.5000 0.1617 0.4920
N ×4 at 0.5000 0.8898 0.3467
N ×8 at 0.3594 0.3030 0.4202
Volume 64.2 Å³ per formula unit, formation energy -6.50 eV per formula unit